# Crystal structures (computed, ±5 kJ/mol per atom)

### NbSb3P6O24
Space group R3 (No. 146), 102 atoms in the conventional cell
Cell: a = 8.517 Å, c = 21.976 Å
Nb ×3 at 0.0000 0.0000 0.1375
Sb ×3 at 0.6667 0.3333 0.1907
Sb ×3 at 0.3333 0.6667 0.3025
Sb ×3 at 0.3333 0.6667 0.0207
P ×9 at 0.2820 0.0313 0.2499
P ×9 at 0.9572 0.6130 0.0828
O ×9 at 0.4480 0.2697 0.0323
O ×9 at 0.4885 0.1579 0.2462
O ×9 at 0.2273 0.8376 0.2565
O ×9 at 0.2032 0.0627 0.1914
O ×9 at 0.8736 0.5082 0.1425
O ×9 at 0.0314 0.8182 0.0929
O ×9 at 0.1197 0.5827 0.0724
O ×9 at 0.8981 0.1181 0.3049
Volume 460.2 Å³ per formula unit, formation energy -7360 kJ/mol

---

### Li12NiFe3C4P4O28
Space group Pm (No. 6), 52 atoms in the conventional cell
Cell: a = 8.396 Å, b = 6.323 Å, c = 9.816 Å, β = 96.50 °
Li ×1 at 0.8966 0.0000 0.4009
Li ×1 at 0.8964 0.0000 0.8980
Li ×2 at 0.7273 0.7653 0.1345
Li ×2 at 0.7285 0.7629 0.6346
Li ×2 at 0.2699 0.2667 0.3691
Li ×2 at 0.2744 0.2668 0.8638
Li ×1 at 0.1030 0.5000 0.0996
Li ×1 at 0.1043 0.5000 0.6001
Fe ×1 at 0.6680 0.5000 0.3942
Fe ×1 at 0.6693 0.5000 0.8931
Fe ×1 at 0.3286 0.0000 0.1071
Ni ×1 at 0.3318 0.0000 0.6046
P ×1 at 0.5881 0.0000 0.3682
P ×1 at 0.5895 0.0000 0.8636
P ×1 at 0.4085 0.5000 0.1350
P ×1 at 0.4094 0.5000 0.6354
C ×1 at 0.9618 0.5000 0.3340
C ×1 at 0.9635 0.5000 0.8337
C ×1 at 0.0350 0.0000 0.1660
C ×1 at 0.0445 0.0000 0.6632
O ×1 at 0.9354 0.5000 0.4594
O ×1 at 0.8923 0.0000 0.2010
O ×1 at 0.9358 0.5000 0.9588
O ×1 at 0.8387 0.5000 0.2417
O ×1 at 0.9021 0.0000 0.6987
O ×1 at 0.8411 0.5000 0.7407
O ×2 at 0.6941 0.8119 0.4220
O ×2 at 0.6963 0.8120 0.9165
O ×1 at 0.5724 0.5000 0.0842
O ×1 at 0.5669 0.0000 0.2101
O ×1 at 0.5740 0.5000 0.5857
O ×1 at 0.5653 0.0000 0.7053
O ×1 at 0.4289 0.5000 0.2932
O ×1 at 0.4241 0.0000 0.4197
O ×1 at 0.4300 0.5000 0.7939
O ×1 at 0.4278 0.0000 0.9175
O ×2 at 0.3033 0.6883 0.0803
O ×2 at 0.3046 0.3113 0.5812
O ×1 at 0.1578 0.0000 0.2584
O ×1 at 0.1043 0.5000 0.2989
O ×1 at 0.1687 0.0000 0.7543
O ×1 at 0.0616 0.0000 0.0406
O ×1 at 0.1063 0.5000 0.7994
O ×1 at 0.0714 0.0000 0.5377
Volume 517.7 Å³ per formula unit, formation energy -11126 kJ/mol

---

### MgEu3
Space group P6_3/mmc (No. 194), 8 atoms in the conventional cell
Cell: a = 7.689 Å, c = 6.174 Å
Eu ×6 at 0.3437 0.1719 0.7500
Mg ×2 at 0.3333 0.6667 0.7500
Volume 158.1 Å³ per formula unit, formation energy -2 kJ/mol

---

### Sr3Cr3N5
Space group P-1 (No. 2), 22 atoms in the conventional cell
Cell: a = 5.689 Å, b = 7.196 Å, c = 8.592 Å, α = 108.41 °, β = 103.73 °, γ = 95.53 °
Sr ×2 at 0.8132 0.4238 0.6113
Sr ×2 at 0.6672 0.8658 0.8819
Sr ×2 at 0.6548 0.6763 0.2081
Cr ×2 at 0.9087 0.3226 0.9722
Cr ×2 at 0.6945 0.9628 0.5726
Cr ×2 at 0.1037 0.8853 0.7003
N ×2 at 0.9455 0.1120 0.7884
N ×2 at 0.8216 0.7237 0.5192
N ×2 at 0.7666 0.5302 0.9171
N ×2 at 0.3798 0.9404 0.6206
N ×2 at 0.1832 0.7787 0.8737
Volume 159.3 Å³ per formula unit, formation energy -709 kJ/mol

---

### IrN2Br6
Space group Fm-3m (No. 225), 36 atoms in the conventional cell
Cell: a = 9.781 Å
Ir ×4 at 0.5000 0.0000 0.0000
Br ×24 at 0.7487 0.0000 0.0000
N ×8 at 0.7500 0.7500 0.7500
Volume 233.9 Å³ per formula unit, formation energy 1008 kJ/mol

---

### LiSnP4O12
Space group P2_1/c (No. 14), 72 atoms in the conventional cell
Cell: a = 9.702 Å, b = 9.366 Å, c = 12.054 Å, β = 122.97 °
Li ×4 at 0.1295 0.0585 0.1063
Sn ×4 at 0.8117 0.1965 0.5182
P ×4 at 0.2962 0.6054 0.3013
P ×4 at 0.1103 0.3858 0.3454
P ×4 at 0.7969 0.8422 0.4703
P ×4 at 0.5020 0.0074 0.2888
O ×4 at 0.3339 0.6934 0.4170
O ×4 at 0.2325 0.2642 0.4423
O ×4 at 0.1354 0.0213 0.4537
O ×4 at 0.2263 0.4540 0.3069
O ×4 at 0.0717 0.4874 0.4197
O ×4 at 0.8905 0.7670 0.4233
O ×4 at 0.0298 0.8131 0.2718
O ×4 at 0.8115 0.1615 0.3353
O ×4 at 0.6715 0.4688 0.2776
O ×4 at 0.5698 0.1187 0.3956
O ×4 at 0.6134 0.8670 0.3493
O ×4 at 0.4660 0.5557 0.3229
Volume 229.7 Å³ per formula unit, formation energy -3972 kJ/mol

---

# Crystal structures (±0.7 kcal/mol per atom)

Li3V4O11F
Space group P1 (No. 1), 19 atoms in the conventional cell
Cell: a = 5.140 Å, b = 5.209 Å, c = 8.226 Å, α = 88.02 °, β = 84.38 °, γ = 78.13 °
Li ×1 at 0.2430 0.2141 0.8268; neighbours 6 O at 2.00–2.43 Å
Li ×1 at 0.7352 0.8257 0.7882; neighbours 5 O at 1.95–2.48 Å
Li ×1 at 0.8875 0.5966 0.3441; neighbours 5 O at 1.90–2.42 Å, 1 F at 1.96 Å
V ×1 at 0.1862 0.7320 0.0002; neighbours 6 O at 1.61–2.27 Å
V ×1 at 0.2838 0.7689 0.5511; neighbours 5 O at 1.63–2.59 Å, 1 F at 2.05 Å
V ×1 at 0.5817 0.2251 0.4645; neighbours 5 O at 1.63–2.39 Å, 1 F at 2.18 Å
V ×1 at 0.7365 0.2884 0.0416; neighbours 4 O at 1.66–1.75 Å
O ×1 at 0.9944 0.9344 0.5059; neighbours 2 V at 1.63–2.39 Å, 1 Li at 2.42 Å
O ×1 at 0.8840 0.5296 0.9678; neighbours 2 V at 1.66–2.09 Å, 2 Li at 2.17–2.43 Å
O ×1 at 0.4360 0.8809 0.9568; neighbours 1 V at 1.64 Å, 2 Li at 1.95–2.12 Å
O ×1 at 0.2925 0.4401 0.4326; neighbours 2 V at 1.70–1.99 Å, 1 Li at 2.25 Å
O ×1 at 0.2170 0.6340 0.7319; neighbours 2 V at 1.66–2.27 Å, 2 Li at 2.28–2.48 Å
O ×1 at 0.4532 0.0244 0.6332; neighbours 2 V at 1.86–1.91 Å, 2 Li at 2.00–2.11 Å
O ×1 at 0.4134 0.3779 0.9955; neighbours 2 V at 1.71–1.97 Å, 1 Li at 2.01 Å
O ×1 at 0.7611 0.2681 0.2515; neighbours 2 V at 1.74–1.93 Å, 1 Li at 2.14 Å
O ×1 at 0.7219 0.4197 0.5624; neighbours 2 V at 1.63–2.59 Å, 1 Li at 2.17 Å
O ×1 at 0.9206 0.0271 0.9233; neighbours 2 V at 1.75–1.97 Å, 2 Li at 1.99–2.16 Å
O ×1 at 0.1105 0.7606 0.1945; neighbours 1 V at 1.61 Å, 1 Li at 1.90 Å
F ×1 at 0.5494 0.8527 0.3647; neighbours 1 Li at 1.96 Å, 2 V at 2.05–2.18 Å
Volume 214.5 Å³ per formula unit, formation energy −1049 kcal/mol

---

Li9Co5Mn2O16
Space group P2/m (No. 10), 32 atoms in the conventional cell
Cell: a = 4.950 Å, b = 5.619 Å, c = 9.338 Å, β = 100.95 °
Li ×2 at 0.5000 0.7443 0.0000; neighbours 6 O at 2.06–2.09 Å
Li ×2 at 0.7431 0.5000 0.2646; neighbours 6 O at 1.96–2.21 Å
Li ×2 at 0.0000 0.2703 0.5000; neighbours 6 O at 2.02–2.16 Å
Li ×2 at 0.7446 0.0000 0.2576; neighbours 6 O at 1.94–2.14 Å
Li ×1 at 0.5000 0.5000 0.5000; neighbours 6 O at 2.00–2.03 Å
Mn ×1 at 0.0000 0.0000 0.0000; neighbours 6 O at 1.89 Å
Mn ×1 at 0.5000 0.0000 0.5000; neighbours 6 O at 1.90 Å
Co ×4 at 0.2490 0.7477 0.2524; neighbours 6 O at 1.88–1.96 Å
Co ×1 at 0.0000 0.5000 0.0000; neighbours 6 O at 1.91 Å
O ×4 at 0.1036 0.7519 0.8827; neighbours 1 Mn at 1.90 Å, 2 Co at 1.92–1.95 Å, 3 Li at 2.06–2.21 Å
O ×2 at 0.3457 0.5000 0.1310; neighbours 3 Co at 1.91 Å, 3 Li at 2.08–2.12 Å
O ×4 at 0.6010 0.2370 0.3752; neighbours 1 Co at 1.90 Å, 1 Mn at 1.90 Å, 4 Li at 1.94–2.10 Å
O ×2 at 0.8691 0.5000 0.6388; neighbours 2 Co at 1.88 Å, 4 Li at 1.96–2.03 Å
O ×2 at 0.3474 0.0000 0.1269; neighbours 1 Mn at 1.89 Å, 2 Co at 1.96 Å, 3 Li at 2.09–2.11 Å
O ×2 at 0.8499 0.0000 0.6288; neighbours 1 Mn at 1.91 Å, 2 Co at 1.92 Å, 3 Li at 2.08–2.16 Å
Volume 255.0 Å³ per formula unit, formation energy −1407 kcal/mol

---

Li7Fe3O8
Space group P-1 (No. 2), 36 atoms in the conventional cell
Cell: a = 5.441 Å, b = 5.696 Å, c = 11.870 Å, α = 97.69 °, β = 94.11 °, γ = 95.64 °
Li ×2 at 0.8398 0.0140 0.9303; neighbours 3 O at 1.86–2.02 Å
Li ×2 at 0.5235 0.3053 0.9545; neighbours 4 O at 1.87–2.08 Å
Li ×2 at 0.8607 0.8614 0.6531; neighbours 5 O at 2.01–2.36 Å
Li ×2 at 0.6714 0.5536 0.7984; neighbours 4 O at 1.94–2.11 Å
Li ×2 at 0.4457 0.6560 0.5644; neighbours 4 O at 1.92–2.11 Å
Li ×2 at 0.5573 0.1227 0.7169; neighbours 4 O at 1.86–2.19 Å
Li ×2 at 0.6781 0.8998 0.4528; neighbours 4 O at 1.90–1.95 Å
Fe ×2 at 0.2762 0.7983 0.8102; neighbours 4 O at 1.83–1.92 Å
Fe ×2 at 0.0978 0.3110 0.8282; neighbours 5 O at 1.86–2.21 Å
Fe ×2 at 0.9591 0.3739 0.5966; neighbours 5 O at 1.84–2.13 Å
O ×2 at 0.2093 0.0590 0.9203; neighbours 3 Li at 1.91–2.08 Å, 2 Fe at 1.92–2.03 Å
O ×2 at 0.5356 0.7952 0.7202; neighbours 1 Fe at 1.83 Å, 4 Li at 1.86–2.01 Å
O ×2 at 0.7641 0.2617 0.8516; neighbours 1 Fe at 1.86 Å, 4 Li at 1.86–1.95 Å
O ×2 at 0.3623 0.5528 0.8955; neighbours 3 Li at 1.89–2.11 Å, 2 Fe at 1.91–1.94 Å
O ×2 at 0.9958 0.6029 0.7350; neighbours 3 Fe at 1.89–2.21 Å, 2 Li at 1.98–2.04 Å
O ×2 at 0.1586 0.1424 0.6862; neighbours 2 Fe at 1.89–2.13 Å, 3 Li at 1.93–2.19 Å
O ×2 at 0.3231 0.8377 0.4307; neighbours 1 Fe at 1.84 Å, 5 Li at 1.90–2.36 Å
O ×2 at 0.7938 0.6210 0.5105; neighbours 2 Fe at 1.92–2.08 Å, 4 Li at 1.95–2.06 Å
Volume 180.7 Å³ per formula unit, formation energy −803 kcal/mol

---

NiLa2TiO6
Space group P2_1/c (No. 14), 20 atoms in the conventional cell
Cell: a = 5.523 Å, b = 5.557 Å, c = 9.565 Å, β = 125.28 °
La ×4 at 0.7438 0.5368 0.2509; neighbours 12 O at 2.40–3.31 Å
Ti ×2 at 0.5000 0.0000 0.0000; neighbours 6 O at 1.95 Å
Ni ×2 at 0.0000 0.0000 0.5000; neighbours 6 O at 2.05 Å
O ×4 at 0.8187 0.9841 0.2432; neighbours 1 Ti at 1.95 Å, 1 Ni at 2.05 Å, 4 La at 2.40–3.15 Å
O ×4 at 0.3345 0.2798 0.0408; neighbours 1 Ti at 1.95 Å, 1 Ni at 2.06 Å, 4 La at 2.44–3.31 Å
O ×4 at 0.2610 0.7927 0.0395; neighbours 1 Ti at 1.95 Å, 1 Ni at 2.06 Å, 4 La at 2.43–3.31 Å
Volume 119.8 Å³ per formula unit, formation energy −747 kcal/mol